## Crystal structures of FeTa2O6 (computed, ±6 kJ/mol)

A) P2_12_12, 103.4 Å³ per formula unit, relative energy 5.7 kJ/mol
   Ta: 6 O at 1.85–2.13 Å
   Fe: 6 O at 2.00–2.18 Å
   O: 1 to 3 Ta at 1.85–2.13 Å, 0 to 2 Fe at 2.00–2.18 Å
B) P4_2/mnm, 103.3 Å³ per formula unit, relative energy 0.0 kJ/mol
   Ta: 6 O at 1.96–2.00 Å
   Fe: 6 O at 2.09–2.14 Å
   O: 2 Ta at 1.96–2.00 Å, 1 Fe at 2.09–2.14 Å
C) P2, 103.4 Å³ per formula unit, relative energy 4.7 kJ/mol
   Ta: 6 O at 1.85–2.18 Å, 0 to 1 Fe at 2.87 Å
   Fe: 6 O at 1.99–2.21 Å, 0 to 1 Ta at 2.87 Å
   O: 1 to 3 Ta at 1.85–2.18 Å, 0 to 2 Fe at 1.99–2.21 Å


## Crystal structures of FeTaO4 (±4 kJ/mol)

a) P2/c, 64.6 Å³ per formula unit, relative energy 0.0 kJ/mol; a = 4.620 Å, b = 5.602 Å, c = 4.992 Å, β = 90.2 °
   Ta (0.500, 0.821, 0.250): 6 O at 1.89–2.12 Å
   Fe (0.000, 0.335, 0.250): 6 O at 1.97–2.07 Å
   O (0.231, 0.615, 0.416): 1 Ta at 1.89 Å, 2 Fe at 2.00–2.07 Å
   O (0.274, 0.887, 0.922): 1 Fe at 1.97 Å, 2 Ta at 1.97–2.12 Å

b) C2/c, 59.8 Å³ per formula unit, relative energy 41.2 kJ/mol; a = 6.543 Å, b = 10.063 Å, c = 4.862 Å, β = 131.7 °
   Ta (0.500, 0.630, 0.250): 8 O at 1.99–2.24 Å
   Fe (0.000, 0.598, 0.250): 6 O at 1.89–2.25 Å
   O (0.276, 0.538, 0.754): 2 Fe at 1.94–2.25 Å, 2 Ta at 2.03–2.24 Å
   O (0.326, 0.792, 0.857): 1 Fe at 1.89 Å, 2 Ta at 1.99–2.17 Å

c) Pbcn, 64.1 Å³ per formula unit, relative energy 14.9 kJ/mol; a = 4.500 Å, b = 11.678 Å, c = 4.880 Å
   Ta (0.500, 0.671, 0.250): 6 O at 1.90–2.09 Å
   Fe (0.000, 0.567, 0.750): 6 O at 1.97–2.03 Å
   O (0.731, 0.808, 0.073): 1 Fe at 1.99 Å, 2 Ta at 2.00–2.09 Å
   O (0.745, 0.939, 0.585): 1 Ta at 1.90 Å, 2 Fe at 1.97–2.03 Å

d) Pna2_1, 64.7 Å³ per formula unit, relative energy 12.0 kJ/mol; a = 5.591 Å, b = 9.253 Å, c = 5.004 Å
   Ta (0.086, 0.128, 0.737): 6 O at 1.90–2.11 Å
   Fe (0.925, 0.379, 0.255): 6 O at 1.91–2.12 Å
   O (0.372, 0.240, 0.916): 2 Ta at 1.94–2.11 Å, 1 Fe at 2.05 Å
   O (0.139, 0.240, 0.423): 1 Ta at 1.90 Å, 2 Fe at 1.95–2.11 Å
   O (0.863, 0.488, 0.587): 2 Fe at 1.91–1.97 Å, 1 Ta at 2.02 Å
   O (0.632, 0.491, 0.080): 2 Ta at 1.93–2.05 Å, 1 Fe at 2.12 Å


## Crystal structures of FeTe (±0.3 kcal/mol)

A) P6_3/mmc, 38.7 Å³ per formula unit, energy above the lowest 2.7 kcal/mol; a = 4.130 Å, c = 5.238 Å
   Fe (0.000, 0.000, 0.500): 2 Fe at 2.62 Å, 6 Te at 2.72 Å
   Te (0.667, 0.333, 0.750): 6 Fe at 2.72 Å

B) P4/nmm, 43.4 Å³ per formula unit, energy above the lowest 0.0 kcal/mol; a = 3.658 Å, c = 6.488 Å; origin choice 2
   Fe (0.250, 0.750, 0.000): 4 Fe at 2.59 Å, 4 Te at 2.59 Å
   Te (0.750, 0.750, 0.717): 4 Fe at 2.59 Å


## Crystal structures of FeTi3S6 (±7 meV/atom)

A) P-31c, 176.4 Å³ per formula unit, energy above the lowest 43 meV/atom; a = 5.976 Å, c = 11.404 Å
   Ti (0.667, 0.333, 0.501): 6 S at 2.43–2.46 Å, 1 Ti at 2.84 Å
   Ti (0.667, 0.333, 0.750): 6 S at 2.44 Å, 2 Ti at 2.84 Å
   Fe (0.000, 0.000, 0.500): 6 S at 2.46 Å
   S (0.665, 0.664, 0.625): 3 Ti at 2.43–2.46 Å, 1 Fe at 2.46 Å
B) R-3, 171.7 Å³ per formula unit, energy above the lowest 0 meV/atom; a = 5.884 Å, c = 17.181 Å
   Ti (0.667, 0.333, 0.333): 6 S at 2.43 Å
   Ti (0.667, 0.333, 0.666): 6 S at 2.43–2.45 Å
   Fe (0.000, 0.000, 0.500): 6 S at 2.43 Å
   S (0.335, 0.336, 0.582): 3 Ti at 2.43–2.45 Å, 1 Fe at 2.43 Å